# Crystal structures (calculated, ±1.2 kcal/mol per atom)

ZnH14C2N10Cl2O14
Space group P2_1/c (No. 14), 86 atoms in the conventional cell
Cell: a = 7.788 Å, b = 12.497 Å, c = 10.113 Å, β = 126.16 °
Zn ×2 at 0.0000 0.0000 0.5000; neighbours 4 N at 2.11–2.15 Å, 2 O at 2.16 Å
H ×4 at 0.3490 0.8112 0.8701; neighbours 1 N at 1.01 Å
H ×4 at 0.3928 0.9047 0.0839; neighbours 1 N at 1.01 Å
H ×4 at 0.2333 0.8214 0.6000; neighbours 1 N at 1.02 Å
H ×4 at 0.2435 0.0205 0.0446; neighbours 1 N at 1.01 Å
H ×4 at 0.0252 0.7887 0.5932; neighbours 1 N at 1.02 Å
H ×4 at 0.3456 0.1138 0.5848; neighbours 1 O at 0.97 Å
H ×4 at 0.4111 0.9953 0.6122; neighbours 1 O at 0.97 Å
C ×4 at 0.1936 0.9506 0.8463; neighbours 3 N at 1.32–1.36 Å
N ×4 at 0.1305 0.8491 0.6230; neighbours 2 H at 1.02 Å, 1 N at 1.41 Å, 1 Zn at 2.15 Å
N ×4 at 0.2502 0.8696 0.7924; neighbours 1 H at 1.01 Å, 1 C at 1.34 Å, 1 N at 1.41 Å
N ×4 at 0.2923 0.9620 0.0052; neighbours 2 H at 1.01 Å, 1 C at 1.32 Å
N ×4 at 0.0410 0.0148 0.7252; neighbours 1 N at 1.35 Å, 1 C at 1.36 Å, 1 Zn at 2.11 Å
N ×4 at 0.9415 0.0876 0.7566; neighbours 2 O at 1.23 Å, 1 N at 1.35 Å
Cl ×4 at 0.3264 0.2953 0.8185; neighbours 4 O at 1.43–1.45 Å
O ×4 at 0.7872 0.1315 0.6351; neighbours 1 N at 1.23 Å
O ×4 at 0.0004 0.1083 0.8969; neighbours 1 N at 1.23 Å
O ×4 at 0.3284 0.0469 0.6245; neighbours 2 H at 0.97 Å, 1 Zn at 2.16 Å
O ×4 at 0.3488 0.2718 0.9684; neighbours 1 Cl at 1.45 Å
O ×4 at 0.1258 0.2568 0.6819; neighbours 1 Cl at 1.43 Å
O ×4 at 0.3407 0.4092 0.8038; neighbours 1 Cl at 1.44 Å
O ×4 at 0.4976 0.2428 0.8263; neighbours 1 Cl at 1.45 Å
Volume 397.3 Å³ per formula unit, formation energy -302 kcal/mol

ZnH14C2N10Cl2O6
Space group P2_1/c (No. 14), 70 atoms in the conventional cell
Cell: a = 7.812 Å, b = 12.902 Å, c = 7.859 Å, β = 120.00 °
Zn ×2 at 0.5000 0.0000 0.0000; neighbours 4 N at 2.10–2.14 Å, 2 Cl at 2.53 Å
H ×4 at 0.1360 0.8443 0.1083; neighbours 1 N at 1.03 Å
H ×4 at 0.2394 0.0545 0.4243; neighbours 1 N at 1.01 Å
H ×4 at 0.0822 0.9495 0.3110; neighbours 1 N at 1.02 Å
H ×4 at 0.3869 0.8142 0.0365; neighbours 1 N at 1.02 Å
H ×4 at 0.2000 0.8639 0.8407; neighbours 1 N at 1.02 Å
H ×4 at 0.1029 0.2764 0.3387; neighbours 1 O at 0.97 Å
H ×4 at 0.0803 0.2019 0.4808; neighbours 1 O at 0.97 Å
C ×4 at 0.2746 0.9835 0.2147; neighbours 3 N at 1.32–1.36 Å
N ×4 at 0.3075 0.8808 0.9806; neighbours 2 H at 1.02 Å, 1 N at 1.41 Å, 1 Zn at 2.10 Å
N ×4 at 0.2138 0.9032 0.0900; neighbours 1 H at 1.03 Å, 1 C at 1.34 Å, 1 N at 1.41 Å
N ×4 at 0.1968 0.9947 0.3291; neighbours 2 H at 1.01 Å, 1 C at 1.32 Å
N ×4 at 0.4098 0.0457 0.2058; neighbours 1 N at 1.35 Å, 1 C at 1.36 Å, 1 Zn at 2.14 Å
N ×4 at 0.4779 0.1306 0.3205; neighbours 2 O at 1.23 Å, 1 N at 1.35 Å
Cl ×4 at 0.7861 0.9014 0.2724; neighbours 1 Zn at 2.53 Å
O ×4 at 0.5967 0.1829 0.2974; neighbours 1 N at 1.23 Å
O ×4 at 0.4279 0.1544 0.4417; neighbours 1 N at 1.24 Å
O ×4 at 0.0052 0.2426 0.3618; neighbours 2 H at 0.97 Å
Volume 343.0 Å³ per formula unit, formation energy -306 kcal/mol

CH2Cl11N2P3
Space group P2_1/c (No. 14), 76 atoms in the conventional cell
Cell: a = 10.640 Å, b = 12.520 Å, c = 12.903 Å, β = 96.86 °
P ×4 at 0.9361 0.8123 0.4269; neighbours 1 N at 1.54 Å, 3 Cl at 1.96 Å
P ×4 at 0.6963 0.9018 0.4746; neighbours 2 N at 1.56 Å, 2 Cl at 1.98 Å
P ×4 at 0.4997 0.7334 0.4151; neighbours 1 N at 1.54 Å, 3 Cl at 1.97 Å
H ×4 at 0.9473 0.9554 0.1317; neighbours 1 C at 1.09 Å
H ×4 at 0.8203 0.0070 0.0398; neighbours 1 C at 1.09 Å
C ×4 at 0.8481 0.9782 0.1188; neighbours 2 H at 1.09 Å, 2 Cl at 1.77 Å
N ×4 at 0.8217 0.8887 0.4236; neighbours 2 P at 1.54–1.57 Å
N ×4 at 0.6031 0.8056 0.4711; neighbours 2 P at 1.54–1.56 Å
Cl ×4 at 0.1979 0.9302 0.1482
Cl ×4 at 0.0429 0.8118 0.5628; neighbours 1 P at 1.97 Å
Cl ×4 at 0.0460 0.8567 0.3232; neighbours 1 P at 1.96 Å
Cl ×4 at 0.8912 0.6622 0.3957; neighbours 1 P at 1.97 Å
Cl ×4 at 0.7347 0.9437 0.6231; neighbours 1 P at 1.98 Å
Cl ×4 at 0.6111 0.0289 0.4055; neighbours 1 P at 1.99 Å
Cl ×4 at 0.3852 0.6807 0.5128; neighbours 1 P at 1.97 Å
Cl ×4 at 0.3924 0.8046 0.3003; neighbours 1 P at 1.97 Å
Cl ×4 at 0.5702 0.6041 0.3568; neighbours 1 P at 1.97 Å
Cl ×4 at 0.7546 0.8644 0.1398; neighbours 1 C at 1.78 Å
Cl ×4 at 0.8221 0.0820 0.2070; neighbours 1 C at 1.77 Å
Volume 426.6 Å³ per formula unit, formation energy -269 kcal/mol

TaH18Si2C6PN2Cl6
Space group P2_1/c (No. 14), 144 atoms in the conventional cell
Cell: a = 9.414 Å, b = 11.866 Å, c = 17.085 Å, β = 102.04 °
Ta ×4 at 0.5121 0.4222 0.8954; neighbours 1 N at 1.83 Å, 5 Cl at 2.33–2.70 Å
Si ×4 at 0.2737 0.0863 0.1246; neighbours 1 N at 1.83 Å, 3 C at 1.86 Å
Si ×4 at 0.0073 0.2456 0.1249; neighbours 1 N at 1.83 Å, 3 C at 1.85 Å
P ×4 at 0.7687 0.8000 0.7270; neighbours 2 N at 1.57–1.59 Å, 2 Cl at 2.00 Å
H ×4 at 0.2111 0.8424 0.9520; neighbours 1 C at 1.09 Å
H ×4 at 0.0368 0.6170 0.7708; neighbours 1 C at 1.09 Å
H ×4 at 0.7202 0.7886 0.9894; neighbours 1 C at 1.09 Å
H ×4 at 0.5125 0.4668 0.7073; neighbours 1 C at 1.09 Å
H ×4 at 0.8820 0.8695 0.0121; neighbours 1 C at 1.09 Å
H ×4 at 0.7419 0.3813 0.3933; neighbours 1 C at 1.09 Å
H ×4 at 0.8142 0.3599 0.1497; neighbours 1 C at 1.10 Å
H ×4 at 0.1252 0.9317 0.8736; neighbours 1 C at 1.09 Å
H ×4 at 0.0960 0.3221 0.0064; neighbours 1 C at 1.09 Å
H ×4 at 0.0606 0.9244 0.9634; neighbours 1 C at 1.09 Å
H ×4 at 0.5177 0.3254 0.6750; neighbours 1 C at 1.09 Å
H ×4 at 0.2869 0.0680 0.9864; neighbours 1 C at 1.09 Å
H ×4 at 0.7560 0.4196 0.2958; neighbours 1 C at 1.09 Å
H ×4 at 0.9087 0.0668 0.8755; neighbours 1 C at 1.09 Å
H ×4 at 0.8540 0.2389 0.7281; neighbours 1 C at 1.09 Å
H ×4 at 0.1189 0.0821 0.5870; neighbours 1 C at 1.09 Å
H ×4 at 0.5191 0.0634 0.1069; neighbours 1 C at 1.09 Å
H ×4 at 0.9445 0.3947 0.0271; neighbours 1 C at 1.09 Å
C ×4 at 0.4745 0.0910 0.1580; neighbours 3 H at 1.09 Å, 1 Si at 1.86 Å
C ×4 at 0.7909 0.0577 0.8589; neighbours 3 H at 1.09 Å, 1 Si at 1.86 Å
C ×4 at 0.0469 0.3537 0.0542; neighbours 3 H at 1.09 Å, 1 Si at 1.85 Å
C ×4 at 0.0971 0.8180 0.3087; neighbours 3 H at 1.09 Å, 1 Si at 1.86 Å
C ×4 at 0.2320 0.3707 0.5176; neighbours 3 H at 1.09 Å, 1 Si at 1.86 Å
C ×4 at 0.1060 0.8751 0.9209; neighbours 3 H at 1.09 Å, 1 Si at 1.86 Å
N ×4 at 0.8218 0.6840 0.3212; neighbours 1 P at 1.59 Å, 2 Si at 1.83 Å
N ×4 at 0.6267 0.6349 0.1864; neighbours 1 P at 1.57 Å, 1 Ta at 1.83 Å
Cl ×4 at 0.2729 0.8833 0.6462; neighbours 1 Ta at 2.33 Å
Cl ×4 at 0.6722 0.5161 0.0287; neighbours 2 Ta at 2.48–2.70 Å
Cl ×4 at 0.0753 0.1542 0.3301; neighbours 1 P at 2.00 Å
Cl ×4 at 0.4562 0.7590 0.5254; neighbours 1 Ta at 2.34 Å
Cl ×4 at 0.4871 0.1064 0.6531; neighbours 1 Ta at 2.34 Å
Cl ×4 at 0.2589 0.3636 0.2995; neighbours 1 P at 2.00 Å
Volume 466.6 Å³ per formula unit, formation energy -422 kcal/mol

PbH5CN2Cl3
Space group Cm (No. 8), 24 atoms in the conventional cell
Cell: a = 7.253 Å, b = 8.834 Å, c = 5.747 Å, β = 92.12 °
H ×4 at 0.4398 0.1407 0.7367; neighbours 1 N at 1.00 Å
H ×2 at 0.5671 0.0000 0.3023; neighbours 1 C at 1.08 Å
H ×4 at 0.5126 0.7718 0.4911; neighbours 1 N at 1.01 Å
Pb ×2 at 0.9980 0.0000 0.0299; neighbours 6 Cl at 2.72–3.03 Å
C ×2 at 0.5191 0.0000 0.4781; neighbours 1 H at 1.08 Å, 2 N at 1.31 Å
N ×4 at 0.4921 0.8694 0.5785; neighbours 2 H at 1.00 Å, 1 C at 1.31 Å
Cl ×4 at 0.2640 0.2163 0.0510; neighbours 2 Pb at 2.72–3.03 Å
Cl ×2 at 0.0013 0.0000 0.5101; neighbours 2 Pb at 2.76–2.99 Å
Volume 184.0 Å³ per formula unit, formation energy -166 kcal/mol

PbH6CNCl3
Space group Pm (No. 6), 12 atoms in the conventional cell
Cell: a = 5.653 Å, b = 5.597 Å, c = 5.727 Å, β = 92.94 °
H ×1 at 0.0496 0.5000 0.7557; neighbours 1 C at 1.08 Å
H ×2 at 0.1957 0.6597 0.9902; neighbours 1 C at 1.09 Å
H ×2 at 0.7727 0.6487 0.0281; neighbours 1 N at 1.03 Å
H ×1 at 0.9045 0.5000 0.2460; neighbours 1 N at 1.02 Å
Pb ×1 at 0.5179 0.0000 0.4936; neighbours 6 Cl at 2.77–2.93 Å
C ×1 at 0.0956 0.5000 0.9419; neighbours 3 H at 1.08 Å, 1 N at 1.49 Å
N ×1 at 0.8730 0.5000 0.0688; neighbours 3 H at 1.02 Å, 1 C at 1.49 Å
Cl ×1 at 0.5596 0.0000 0.9855; neighbours 2 Pb at 2.81–2.93 Å
Cl ×1 at 0.5565 0.5000 0.5290; neighbours 2 Pb at 2.81 Å
Cl ×1 at 0.0281 0.0000 0.4382; neighbours 2 Pb at 2.77–2.92 Å
Volume 181.0 Å³ per formula unit, formation energy -177 kcal/mol

PbH5C2N6SCl
Space group P2_1/c (No. 14), 64 atoms in the conventional cell
Cell: a = 9.509 Å, b = 11.331 Å, c = 7.423 Å, β = 107.05 °
H ×4 at 0.6577 0.4250 0.3577; neighbours 1 N at 1.02 Å
H ×4 at 0.4157 0.3327 0.4401; neighbours 1 N at 1.02 Å
H ×4 at 0.4622 0.6065 0.8474; neighbours 1 N at 1.01 Å
H ×4 at 0.4435 0.1051 0.2630; neighbours 1 N at 1.02 Å
H ×4 at 0.2701 0.3820 0.2783; neighbours 1 N at 1.02 Å
Pb ×4 at 0.8409 0.3384 0.0722; neighbours 3 N at 2.41–2.72 Å, 2 S at 2.81–3.41 Å, 2 Cl at 3.06–3.25 Å
C ×4 at 0.2676 0.1067 0.3689; neighbours 3 N at 1.32–1.35 Å
C ×4 at 0.1184 0.2400 0.4210; neighbours 2 N at 1.32–1.38 Å, 1 S at 1.72 Å
S ×4 at 0.0388 0.3746 0.4318; neighbours 1 C at 1.72 Å, 2 Pb at 2.81–3.41 Å
N ×4 at 0.3345 0.3092 0.3212; neighbours 2 H at 1.02 Å, 1 N at 1.40 Å
N ×4 at 0.1645 0.0509 0.4209; neighbours 1 C at 1.32 Å, 1 N at 1.39 Å, 1 Pb at 2.41 Å
N ×4 at 0.2456 0.2243 0.3707; neighbours 2 C at 1.35–1.38 Å, 1 N at 1.40 Å
N ×4 at 0.3849 0.0564 0.3315; neighbours 1 H at 1.02 Å, 1 C at 1.35 Å, 1 N at 1.41 Å
N ×4 at 0.3658 0.5647 0.7850; neighbours 2 H at 1.01 Å, 1 N at 1.41 Å, 1 Pb at 2.72 Å
N ×4 at 0.0684 0.1356 0.4506; neighbours 1 C at 1.32 Å, 1 N at 1.39 Å, 1 Pb at 2.59 Å
Cl ×4 at 0.3539 0.6254 0.3323; neighbours 2 Pb at 3.06–3.25 Å
Volume 191.2 Å³ per formula unit, formation energy -1 kcal/mol

PdH24C8N2Cl4
Space group P4_2/mnm (No. 136), 78 atoms in the conventional cell
Cell: a = 8.683 Å, c = 10.937 Å
H ×16 at 0.5210 0.1690 0.1142; neighbours 1 C at 1.09 Å
H ×16 at 0.3389 0.0694 0.1181; neighbours 1 C at 1.09 Å
H ×16 at 0.3858 0.2109 0.2318; neighbours 1 C at 1.09 Å
Pd ×2 at 0.0000 0.0000 0.0000; neighbours 4 Cl at 2.30–2.31 Å
C ×16 at 0.4304 0.1218 0.1719; neighbours 3 H at 1.09 Å, 1 N at 1.49 Å
N ×4 at 0.5000 0.0000 0.2500; neighbours 4 C at 1.49 Å
Cl ×4 at 0.0000 0.0000 0.7899; neighbours 1 Pd at 2.30 Å
Cl ×4 at 0.8115 0.1885 0.0000; neighbours 1 Pd at 2.31 Å
Volume 412.3 Å³ per formula unit, formation energy -265 kcal/mol

# Crystal structure

### C3H2ClF4NO
Space group P2_1/c (No. 14), 48 atoms in the conventional cell
Cell: a = 11.849 Å, b = 5.201 Å, c = 9.990 Å, β = 95.49 °
H ×4 at 0.4849 0.0099 0.8709; neighbours 1 N at 1.02 Å
H ×4 at 0.4036 0.1873 0.7474; neighbours 1 N at 1.01 Å
C ×4 at 0.3945 0.2941 0.9439; neighbours 1 O at 1.23 Å, 1 N at 1.32 Å, 1 C at 1.54 Å
C ×4 at 0.1840 0.3920 0.8930; neighbours 2 F at 1.33 Å, 1 C at 1.55 Å, 1 Cl at 1.75 Å
C ×4 at 0.3056 0.5025 0.9014; neighbours 2 F at 1.34 Å, 2 C at 1.54 Å
N ×4 at 0.4301 0.1570 0.8456; neighbours 2 H at 1.01 Å, 1 C at 1.32 Å
Cl ×4 at 0.9182 0.1276 0.6494; neighbours 1 C at 1.75 Å
O ×4 at 0.4242 0.2340 0.5646; neighbours 1 C at 1.23 Å
F ×4 at 0.1757 0.2060 0.8001; neighbours 1 C at 1.34 Å
F ×4 at 0.3227 0.5983 0.7797; neighbours 1 C at 1.35 Å
F ×4 at 0.1672 0.2135 0.5113; neighbours 1 C at 1.33 Å
F ×4 at 0.3139 0.6939 0.9914; neighbours 1 C at 1.34 Å
Volume 153.2 Å³ per formula unit, formation energy -286 kcal/mol